Relaxed crystal structures (computed, from a machine-learned potential, ±1.2 kcal/mol per atom)

### LaPd2Al2
Space group P4/nmm (No. 129), 10 atoms in the conventional cell, origin choice 2
Cell: a = 4.400 Å, c = 9.985 Å
La ×2 at 0.7500 0.7500 0.2465; neighbours 9 Pd at 3.30–3.81 Å, 9 Al at 3.35–3.68 Å, 4 La at 4.40 Å
Al ×2 at 0.7500 0.2500 0.5000; neighbours 4 Pd at 2.55 Å, 4 La at 3.35 Å
Al ×2 at 0.7500 0.7500 0.8780; neighbours 5 Pd at 2.49–2.51 Å, 5 La at 3.35–3.68 Å
Pd ×2 at 0.7500 0.2500 0.0000; neighbours 4 Al at 2.51 Å, 4 Pd at 3.11 Å, 4 La at 3.30 Å
Pd ×2 at 0.7500 0.7500 0.6282; neighbours 5 Al at 2.49–2.55 Å, 5 La at 3.35–3.81 Å
Volume 96.7 Å³ per formula unit, formation energy -103 kcal/mol

---

### SmFeH8C6N6O4
Space group Cmcm (No. 63), 104 atoms in the conventional cell
Cell: a = 7.467 Å, b = 12.782 Å, c = 13.516 Å
Sm ×4 at 0.5000 0.1779 0.2500; neighbours 2 O at 2.39 Å, 6 N at 2.49–2.51 Å
Fe ×4 at 0.0000 0.0000 0.0000; neighbours 6 C at 1.91 Å
H ×16 at 0.3292 0.8065 0.1921; neighbours 1 O at 0.97 Å
H ×8 at 0.5000 0.9206 0.0935; neighbours 1 O at 0.96 Å
H ×8 at 0.5000 0.8149 0.0377; neighbours 1 O at 0.97 Å
C ×8 at 0.5000 0.3620 0.0552; neighbours 1 N at 1.17 Å, 1 Fe at 1.91 Å
C ×16 at 0.1856 0.9542 0.9114; neighbours 1 N at 1.16 Å, 1 Fe at 1.92 Å
N ×8 at 0.5000 0.2787 0.0903; neighbours 1 C at 1.17 Å, 1 Sm at 2.51 Å
N ×16 at 0.6995 0.0744 0.1399; neighbours 1 C at 1.16 Å, 1 Sm at 2.49 Å
O ×8 at 0.2581 0.7884 0.2500; neighbours 2 H at 0.97 Å, 1 Sm at 2.39 Å
O ×8 at 0.5000 0.8458 0.1032; neighbours 2 H at 0.96 Å
Volume 322.5 Å³ per formula unit, formation energy -332 kcal/mol